Crystal structures (computed, ±0.05 eV/atom)

### MgLa2MoO6
Space group C2/m (No. 12), 20 atoms in the conventional cell
Cell: a = 16.656 Å, b = 3.550 Å, c = 4.686 Å, β = 92.27 °
La ×4 at 0.8230 0.0000 0.7590; neighbours 7 O at 2.31–2.65 Å
Mg ×2 at 0.0000 0.5000 0.0000; neighbours 6 O at 1.95–2.19 Å
Mo ×2 at 0.5000 0.5000 0.5000; neighbours 6 O at 1.85–2.20 Å
O ×4 at 0.9394 0.0000 0.1618; neighbours 1 Mo at 1.85 Å, 2 Mg at 2.19 Å, 1 La at 2.65 Å
O ×4 at 0.5652 0.0000 0.3544; neighbours 1 Mg at 1.95 Å, 2 Mo at 2.20 Å, 2 La at 2.64 Å
O ×4 at 0.7657 0.0000 0.2502; neighbours 4 La at 2.31–2.53 Å
Volume 138.4 Å³ per formula unit, formation energy -2.918 eV/atom

---

### CuAcO3
Space group Pm-3m (No. 221), 5 atoms in the conventional cell
Cell: a = 3.892 Å
Ac ×1 at 0.5000 0.5000 0.5000; neighbours 12 O at 2.75 Å
Cu ×1 at 0.0000 0.0000 0.0000; neighbours 6 O at 1.95 Å
O ×3 at 0.0000 0.0000 0.5000; neighbours 2 Cu at 1.95 Å, 4 Ac at 2.75 Å
Volume 59.0 Å³ per formula unit, formation energy -2.259 eV/atom
Same arrangement of atoms: SmTiO3, NiYbH3, PmErO3, CeCrO3

---

### PrSi
Space group Pnma (No. 62), 8 atoms in the conventional cell
Cell: a = 8.201 Å, b = 3.936 Å, c = 5.885 Å
Pr ×4 at 0.6797 0.2500 0.8853; neighbours 7 Si at 3.06–3.22 Å, 10 Pr at 3.72–4.40 Å
Si ×4 at 0.5345 0.2500 0.3801; neighbours 2 Si at 2.49 Å, 7 Pr at 3.06–3.22 Å
Volume 47.5 Å³ per formula unit, formation energy -0.835 eV/atom